# Lowest-energy products of mixtures of solids, 0 K (calculated, from a machine-learned potential)

2 TiSe2 + Cr = CrTi2Se4   -0.61 ± 0.3 eV
AlF3 + InF3: no products of lower energy found

---

3 K2S + 3 GeS -> Ge + 2 K3GeS3   -396 ± 50 kJ/mol
12 TcCl4 + 16 Ir -> 7 IrCl3 + 9 TcCl3 + 3 TcIr3   -128 ± 80 kJ/mol
SiS2 + Pb: no products of lower energy found
5 SnBr4 + 10 Ni -> 7 NiBr2 + 3 SnBr2 + Ni3Sn2   -472 ± 70 kJ/mol
ThCl4 + Fe: no products of lower energy found
YF3 + Co: no products of lower energy found
EuO + Hf: no products of lower energy found
HoCl3 + Ce -> Ho + CeCl3   -91 ± 10 kJ/mol

---

HfS2 + BeS: no products of lower energy found
Sb2S3 + 6 Tl → 2 Sb + 3 Tl2S   -105 ± 40 kJ/mol

---

BaBr2 + Zn: no products of lower energy found
MnI2 + RhI3: no products of lower energy found
SbI3 + AcI3: no products of lower energy found

---

CaTe + Ru: no products of lower energy found
NiBr2 + Mn → Ni + MnBr2   -178 ± 8 kJ/mol
PrN + Tm → Pr + TmN   -82 ± 20 kJ/mol
2 AlI3 + 9 Ni → 2 Ni3Al + 3 NiI2   -17 ± 30 kJ/mol
PbCl4 + 4 Rb → Pb + 4 RbCl   -1398 ± 17 kJ/mol
HfI4 + BeI2: no products of lower energy found
AlF3 + Er → Al + ErF3   -192 ± 10 kJ/mol
PtTe2 + Gd2Te3: no products of lower energy found
Ce2O3 + Ac2O3: no products of lower energy found
SnF4 + SrF2: no products of lower energy found

---

GaCl3 + 3 Li ⟶ Ga + 3 LiCl
Formation energies (kcal/mol): GaCl3 -125; Li 0; Ga 0; LiCl -98.
ΔE = 1×(0) + 3×(-98) − 1×(-125) − 3×(0) = -169 ± 3 kcal/mol

As2S3 + Lu2S3: no products of lower energy found